Crystal structures (computed, machine-learned potential, ±5 kJ/mol per atom)

CeZn2Ga2
Space group I4/mmm (No. 139), 10 atoms in the conventional cell
Cell: a = 4.235 Å, c = 10.567 Å
Ce ×2 at 0.5000 0.5000 0.5000; neighbours 10 Zn at 3.23–4.07 Å, 8 Ga at 3.39 Å, 4 Ce at 4.24 Å
Zn ×4 at 0.0000 0.0000 0.6144; neighbours 1 Zn at 2.42 Å, 4 Ga at 2.56 Å, 5 Ce at 3.23–4.07 Å
Ga ×4 at 0.5000 0.0000 0.7500; neighbours 4 Zn at 2.56 Å, 4 Ga at 2.99 Å, 4 Ce at 3.39 Å
Volume 94.8 Å³ per formula unit, formation energy -259 kJ/mol

V3P
Space group P4_2/n (No. 86), 32 atoms in the conventional cell, origin choice 2
Cell: a = 9.341 Å, c = 4.732 Å
V ×8 at 0.2373 0.3965 0.4850; neighbours 4 P at 2.37–2.45 Å, 11 V at 2.60–3.24 Å
V ×8 at 0.9661 0.4424 0.7614; neighbours 3 P at 2.36–2.65 Å, 11 V at 2.58–3.24 Å
V ×8 at 0.3436 0.8339 0.7260; neighbours 12 V at 2.35–2.95 Å, 2 P at 2.38–2.40 Å
P ×8 at 0.7261 0.9582 0.0184; neighbours 9 V at 2.36–2.65 Å
Volume 51.6 Å³ per formula unit, formation energy -267 kJ/mol

Li4Ti3Sn5O16
Space group P1 (No. 1), 28 atoms in the conventional cell
Cell: a = 6.097 Å, b = 6.113 Å, c = 10.871 Å, α = 89.67 °, β = 89.94 °, γ = 60.16 °
Li ×1 at 0.3279 0.3385 0.1399; neighbours 3 O at 1.92–1.96 Å
Li ×1 at 0.0113 0.9797 0.0030; neighbours 4 O at 1.96–2.12 Å
Li ×1 at 0.0060 0.9899 0.4983; neighbours 4 O at 1.96–2.03 Å
Li ×1 at 0.6657 0.6708 0.6372; neighbours 3 O at 1.89–1.93 Å
Ti ×1 at 0.1753 0.6522 0.7766; neighbours 6 O at 1.86–2.09 Å
Ti ×1 at 0.8072 0.8406 0.2753; neighbours 6 O at 1.81–2.19 Å
Ti ×1 at 0.3331 0.8134 0.2835; neighbours 6 O at 1.86–2.09 Å
Sn ×1 at 0.3353 0.3318 0.4791; neighbours 6 O at 2.18–2.86 Å
Sn ×1 at 0.6649 0.6706 0.9822; neighbours 6 O at 2.19–2.84 Å
Sn ×1 at 0.1699 0.1646 0.7805; neighbours 6 O at 2.01–2.10 Å
Sn ×1 at 0.6669 0.1636 0.7810; neighbours 6 O at 2.01–2.10 Å
Sn ×1 at 0.8400 0.3330 0.2806; neighbours 6 O at 2.03–2.14 Å
O ×1 at 0.1588 0.1448 0.3852; neighbours 1 Li at 2.03 Å, 2 Sn at 2.04–2.18 Å, 1 Ti at 2.08 Å
O ×1 at 0.4936 0.0142 0.6840; neighbours 1 Li at 1.89 Å, 3 Sn at 2.01–2.78 Å
O ×1 at 0.3299 0.3408 0.8830; neighbours 1 Ti at 2.01 Å, 2 Sn at 2.10 Å
O ×1 at 0.0030 0.9947 0.6796; neighbours 1 Li at 1.97 Å, 2 Sn at 2.09 Å, 1 Ti at 2.09 Å
O ×1 at 0.0049 0.9940 0.1829; neighbours 1 Li at 1.96 Å, 2 Ti at 2.05–2.11 Å, 1 Sn at 2.09 Å
O ×1 at 0.7035 0.1437 0.3847; neighbours 1 Li at 2.02 Å, 1 Ti at 2.03 Å, 2 Sn at 2.06–2.20 Å
O ×1 at 0.0150 0.5082 0.6898; neighbours 1 Ti at 1.87 Å, 1 Li at 1.93 Å, 2 Sn at 2.07–2.85 Å
O ×1 at 0.4791 0.5080 0.6904; neighbours 1 Ti at 1.86 Å, 1 Li at 1.93 Å, 2 Sn at 2.07–2.86 Å
O ×1 at 0.8502 0.3006 0.8857; neighbours 3 Sn at 2.05–2.23 Å, 1 Li at 2.12 Å
O ×1 at 0.1533 0.7073 0.3836; neighbours 2 Ti at 1.87–2.19 Å, 1 Li at 1.96 Å, 1 Sn at 2.24 Å
O ×1 at 0.4965 0.5182 0.1923; neighbours 1 Ti at 1.86 Å, 1 Li at 1.93 Å, 2 Sn at 2.05–2.84 Å
O ×1 at 0.9816 0.5280 0.1906; neighbours 1 Ti at 1.90 Å, 1 Li at 1.92 Å, 2 Sn at 2.03–2.82 Å
O ×1 at 0.6581 0.6813 0.3792; neighbours 2 Ti at 1.98–2.02 Å, 1 Sn at 2.14 Å
O ×1 at 0.2989 0.8441 0.8864; neighbours 1 Li at 1.98 Å, 2 Sn at 2.06–2.20 Å, 1 Ti at 2.07 Å
O ×1 at 0.5107 0.9836 0.1912; neighbours 2 Ti at 1.81–2.09 Å, 1 Li at 1.96 Å, 1 Sn at 2.82 Å
O ×1 at 0.8574 0.8434 0.8871; neighbours 1 Li at 1.99 Å, 2 Sn at 2.05–2.19 Å, 1 Ti at 2.08 Å
Volume 351.4 Å³ per formula unit, formation energy -6224 kJ/mol

SmYTl2
Space group Fm-3m (No. 225), 16 atoms in the conventional cell
Cell: a = 7.552 Å
Sm ×4 at 0.5000 0.0000 0.0000; neighbours 8 Tl at 3.27 Å, 6 Y at 3.78 Å
Y ×4 at 0.0000 0.0000 0.0000; neighbours 8 Tl at 3.27 Å, 6 Sm at 3.78 Å
Tl ×8 at 0.2500 0.2500 0.7500; neighbours 4 Y at 3.27 Å, 4 Sm at 3.27 Å
Volume 107.7 Å³ per formula unit, formation energy -213 kJ/mol

BaNi2In8O15
Space group Cmc2_1 (No. 36), 104 atoms in the conventional cell
Cell: a = 12.171 Å, b = 11.032 Å, c = 9.871 Å
Ba ×4 at 0.0000 0.7847 0.5227; neighbours 10 O at 2.75–3.50 Å
In ×8 at 0.6314 0.6637 0.6482; neighbours 6 O at 2.09–2.36 Å
In ×8 at 0.6312 0.8287 0.3520; neighbours 6 O at 2.11–2.34 Å
In ×4 at 0.0000 0.4429 0.6413; neighbours 6 O at 2.08–2.68 Å
In ×4 at 0.0000 0.0640 0.3641; neighbours 6 O at 2.09–2.31 Å
In ×8 at 0.7353 0.9137 0.8879; neighbours 6 O at 2.09–2.24 Å
Ni ×8 at 0.7453 0.5890 0.1131; neighbours 6 O at 2.06–2.13 Å
O ×4 at 0.0000 0.7615 0.9936; neighbours 6 In at 2.31–2.68 Å
O ×8 at 0.8705 0.9884 0.0069; neighbours 1 Ni at 2.08 Å, 3 In at 2.18 Å, 1 Ba at 2.96 Å
O ×8 at 0.8730 0.5252 0.9956; neighbours 1 Ni at 2.06 Å, 3 In at 2.09–2.15 Å
O ×4 at 0.0000 0.1068 0.7716; neighbours 3 In at 2.09 Å, 1 Ba at 2.75 Å
O ×4 at 0.0000 0.3855 0.2276; neighbours 3 In at 2.08–2.11 Å, 1 Ba at 2.76 Å
O ×8 at 0.7528 0.7501 0.0006; neighbours 1 Ni at 2.10 Å, 3 In at 2.13–2.24 Å, 1 Ba at 3.11 Å
O ×8 at 0.7549 0.5637 0.7447; neighbours 3 In at 2.09–2.18 Å, 1 Ni at 2.13 Å
O ×8 at 0.1303 0.8443 0.7534; neighbours 1 Ni at 2.10 Å, 3 In at 2.14–2.24 Å, 1 Ba at 2.85 Å
O ×8 at 0.1282 0.6601 0.2370; neighbours 1 Ni at 2.12 Å, 3 In at 2.13–2.15 Å, 1 Ba at 3.50 Å
Volume 331.3 Å³ per formula unit, formation energy -4751 kJ/mol

HfVGe
Space group I4/mmm (No. 139), 12 atoms in the conventional cell
Cell: a = 3.709 Å, c = 14.356 Å
Hf ×4 at 0.0000 0.0000 0.6772; neighbours 5 Ge at 2.72–2.80 Å, 4 V at 3.15 Å, 8 Hf at 3.35–3.71 Å
V ×4 at 0.5000 0.0000 0.5000; neighbours 4 Ge at 2.61 Å, 8 V at 2.62–3.71 Å, 4 Hf at 3.15 Å
Ge ×4 at 0.5000 0.5000 0.6280; neighbours 4 V at 2.61 Å, 5 Hf at 2.72–2.80 Å
Volume 49.4 Å³ per formula unit, formation energy -204 kJ/mol

Crystal structures (±3 kJ/mol per atom)

### KSrTbSbO6
Space group F-43m (No. 216), 40 atoms in the conventional cell
Cell: a = 8.183 Å
K ×4; neighbours 12 O at 2.89 Å
Sr ×4; neighbours 12 O at 2.89 Å
Tb ×4; neighbours 6 O at 2.12 Å
Sb ×4; neighbours 6 O at 1.97 Å
O ×24; neighbours 1 Sb at 1.97 Å, 1 Tb at 2.12 Å, 2 Sr at 2.89 Å, 2 K at 2.89 Å
Volume 137.0 Å³ per formula unit, formation energy −2550 kJ/mol

### Na3InSnSiP2O12
Space group Cc (No. 9), 80 atoms in the conventional cell
Cell: a = 15.189 Å, b = 8.919 Å, c = 9.151 Å, β = 123.16 °
Na ×4; neighbours 5 O at 2.26–2.52 Å
Na ×4; neighbours 8 O at 2.33–2.87 Å
Na ×4; neighbours 6 O at 2.28–2.62 Å
In ×4; neighbours 6 O at 2.00–2.19 Å
Si ×4; neighbours 4 O at 1.59–1.66 Å
Sn ×4; neighbours 6 O at 1.97–2.11 Å
P ×4; neighbours 4 O at 1.51–1.55 Å
P ×4; neighbours 4 O at 1.52–1.55 Å
O ×4; neighbours 1 Si at 1.61 Å, 1 In at 2.07 Å, 2 Na at 2.26–2.41 Å
O ×4; neighbours 1 P at 1.55 Å, 1 Sn at 2.09 Å, 2 Na at 2.43–2.61 Å
O ×4; neighbours 1 P at 1.55 Å, 1 Sn at 2.05 Å, 1 Na at 2.52 Å
O ×4; neighbours 1 P at 1.51 Å, 1 In at 2.12 Å, 1 Na at 2.31 Å
O ×4; neighbours 1 P at 1.52 Å, 1 In at 2.16 Å, 2 Na at 2.32–2.46 Å
O ×4; neighbours 1 Si at 1.63 Å, 1 Sn at 1.97 Å, 1 Na at 2.28 Å
O ×4; neighbours 1 P at 1.53 Å, 1 Sn at 2.04 Å, 1 Na at 2.87 Å
O ×4; neighbours 1 Si at 1.59 Å, 1 In at 2.00 Å, 1 Na at 2.33 Å
O ×4; neighbours 1 P at 1.53 Å, 1 In at 2.14 Å, 2 Na at 2.41–2.87 Å
O ×4; neighbours 1 Si at 1.66 Å, 1 Sn at 2.01 Å, 2 Na at 2.39–2.46 Å
O ×4; neighbours 1 P at 1.53 Å, 1 In at 2.19 Å, 2 Na at 2.48–2.62 Å
O ×4; neighbours 1 P at 1.55 Å, 1 Sn at 2.11 Å, 2 Na at 2.39–2.59 Å
Volume 259.4 Å³ per formula unit, formation energy −4753 kJ/mol